Crystal structures (calculated, machine-learned potential, ±0.05 eV per atom)

### Ca2MnIrO6
Space group P2_1/c (No. 14), 20 atoms in the conventional cell
Cell: a = 5.286 Å, b = 5.447 Å, c = 9.197 Å, β = 125.00 °
Ca ×4 at 0.2631 0.4459 0.7498
Mn ×2 at 0.0000 0.0000 0.5000
Ir ×2 at 0.5000 0.0000 0.0000
O ×4 at 0.8438 0.9752 0.2546
O ×4 at 0.2422 0.7085 0.5467
O ×4 at 0.6599 0.6970 0.9557
Volume 108.5 Å³ per formula unit, formation energy -21.91 eV per formula unit

### GdCu6
Space group Pnma (No. 62), 28 atoms in the conventional cell
Cell: a = 7.993 Å, b = 4.990 Å, c = 10.041 Å
Gd ×4 at 0.2591 0.7500 0.4351
Cu ×4 at 0.1449 0.7500 0.1436
Cu ×4 at 0.3162 0.7500 0.7450
Cu ×4 at 0.0605 0.7500 0.9061
Cu ×4 at 0.4018 0.7500 0.9836
Cu ×8 at 0.0649 0.4943 0.6916
Volume 100.1 Å³ per formula unit, formation energy -0.94 eV per formula unit

### BaSrEuWO6
Space group P-1 (No. 2), 20 atoms in the conventional cell
Cell: a = 5.939 Å, b = 6.005 Å, c = 8.428 Å, α = 89.33 °, β = 89.23 °, γ = 89.87 °
Ba ×2 at 0.9960 0.9684 0.7503
Sr ×2 at 0.5136 0.4605 0.7516
Eu ×1 at 0.0000 0.5000 0.0000
Eu ×1 at 0.5000 0.0000 0.5000
W ×1 at 0.5000 0.0000 0.0000
W ×1 at 0.0000 0.5000 0.5000
O ×2 at 0.2366 0.8179 0.0298
O ×2 at 0.2520 0.3095 0.4475
O ×2 at 0.3269 0.2654 0.0505
O ×2 at 0.1901 0.7533 0.4553
O ×2 at 0.4322 0.0442 0.7792
O ×2 at 0.0938 0.5049 0.7192
Volume 150.3 Å³ per formula unit, formation energy -29.93 eV per formula unit

* * *

Crystal structures (±5 kJ/mol per atom)

Li4Cr3VO8
Space group P2/m (No. 10), 16 atoms in the conventional cell
Cell: a = 5.018 Å, b = 5.790 Å, c = 5.062 Å, β = 109.29 °
Li ×1 at 0.0000 0.0000 0.5000; neighbours 6 O at 2.10–2.12 Å
Li ×1 at 0.0000 0.5000 0.5000; neighbours 6 O at 2.11–2.13 Å
Li ×2 at 0.5000 0.2529 0.5000; neighbours 6 O at 2.11–2.13 Å
V ×1 at 0.5000 0.0000 0.0000; neighbours 6 O at 2.00 Å
Cr ×1 at 0.5000 0.5000 0.0000; neighbours 6 O at 1.99 Å
Cr ×2 at 0.0000 0.2497 0.0000; neighbours 6 O at 1.99 Å
O ×2 at 0.2393 0.0000 0.2296; neighbours 2 Cr at 1.99 Å, 1 V at 2.02 Å, 3 Li at 2.10–2.13 Å
O ×2 at 0.2425 0.5000 0.2255; neighbours 3 Cr at 1.99 Å, 3 Li at 2.11–2.13 Å
O ×4 at 0.2564 0.2517 0.7719; neighbours 2 Cr at 1.99 Å, 1 V at 2.00 Å, 3 Li at 2.11 Å
Volume 138.8 Å³ per formula unit, formation energy -3762 kJ/mol

CrGa3Fe2Se8
Space group Pm (No. 6), 14 atoms in the conventional cell
Cell: a = 6.664 Å, b = 3.744 Å, c = 13.068 Å, β = 101.40 °
Cr ×1 at 0.7293 0.0000 0.2953; neighbours 4 Se at 2.46–2.50 Å
Ga ×1 at 0.0115 0.0000 0.0053; neighbours 6 Se at 2.57–2.63 Å
Ga ×1 at 0.5225 0.5000 0.9923; neighbours 6 Se at 2.55–2.79 Å
Ga ×1 at 0.2542 0.5000 0.3027; neighbours 4 Se at 2.39–2.45 Å
Fe ×1 at 0.7385 0.5000 0.7012; neighbours 4 Se at 2.39–2.43 Å
Fe ×1 at 0.2349 0.0000 0.7045; neighbours 4 Se at 2.39–2.44 Å
Se ×1 at 0.6056 0.5000 0.3882; neighbours 1 Ga at 2.39 Å, 2 Cr at 2.46 Å
Se ×1 at 0.1035 0.0000 0.3741; neighbours 2 Ga at 2.40 Å, 1 Cr at 2.50 Å
Se ×1 at 0.3779 0.5000 0.6308; neighbours 3 Fe at 2.39 Å
Se ×1 at 0.8789 0.0000 0.6259; neighbours 3 Fe at 2.39 Å
Se ×1 at 0.2199 0.5000 0.1127; neighbours 4 Ga at 2.45–2.79 Å
Se ×1 at 0.7165 0.0000 0.1051; neighbours 1 Cr at 2.47 Å, 3 Ga at 2.57 Å
Se ×1 at 0.8132 0.5000 0.8913; neighbours 1 Fe at 2.43 Å, 3 Ga at 2.55–2.59 Å
Se ×1 at 0.3015 0.0000 0.8947; neighbours 1 Fe at 2.44 Å, 3 Ga at 2.56–2.63 Å
Volume 319.6 Å³ per formula unit, formation energy -626 kJ/mol

TmAgTe2
Space group P-42_1m (No. 113), 8 atoms in the conventional cell
Cell: a = 7.021 Å, c = 4.552 Å
Tm ×2 at 0.5000 0.0000 0.3018; neighbours 6 Te at 2.99–3.07 Å, 4 Ag at 3.62 Å, 2 Tm at 4.55 Å
Ag ×2 at 0.0000 0.0000 0.5000; neighbours 4 Te at 2.85 Å, 4 Tm at 3.62 Å
Te ×4 at 0.7021 0.2021 0.7913; neighbours 2 Ag at 2.85 Å, 3 Tm at 2.99–3.07 Å
Volume 112.2 Å³ per formula unit, formation energy -414 kJ/mol
Same arrangement of atoms: TbAgTe2

Tl3CoCl5
Space group I4/mcm (No. 140), 36 atoms in the conventional cell
Cell: a = 8.224 Å, c = 14.531 Å
Tl ×4 at 0.5000 0.5000 0.2500; neighbours 8 Cl at 3.41 Å
Tl ×8 at 0.3426 0.8426 0.0000; neighbours 8 Cl at 3.10–3.41 Å
Co ×4 at 0.5000 0.0000 0.2500; neighbours 4 Cl at 2.26 Å
Cl ×4 at 0.5000 0.5000 0.0000; neighbours 4 Tl at 3.10 Å
Cl ×16 at 0.8461 0.3461 0.1545; neighbours 1 Co at 2.26 Å, 5 Tl at 3.14–3.41 Å
Volume 245.7 Å³ per formula unit, formation energy -938 kJ/mol
Same arrangement of atoms: Tl3FeCl5

LiV2P3O12
Space group P2_1/c (No. 14), 72 atoms in the conventional cell
Cell: a = 8.470 Å, b = 8.686 Å, c = 12.019 Å, β = 92.31 °
Li ×4 at 0.2379 0.7590 0.2654; neighbours 4 O at 2.04–2.36 Å
V ×4 at 0.2422 0.0280 0.0925; neighbours 6 O at 1.78–1.97 Å
V ×4 at 0.2435 0.0267 0.3873; neighbours 6 O at 1.66–2.01 Å
P ×4 at 0.0394 0.7469 0.0001; neighbours 4 O at 1.50–1.57 Å
P ×4 at 0.4033 0.3811 0.1275; neighbours 4 O at 1.49–1.62 Å
P ×4 at 0.3925 0.1160 0.8641; neighbours 4 O at 1.49–1.60 Å
O ×4 at 0.0680 0.1363 0.4445; neighbours 1 P at 1.50 Å, 1 V at 1.92 Å
O ×4 at 0.0589 0.3779 0.5600; neighbours 1 P at 1.57 Å, 1 V at 1.78 Å
O ×4 at 0.1318 0.8249 0.4076; neighbours 1 P at 1.52 Å, 1 V at 2.01 Å, 1 Li at 2.04 Å
O ×4 at 0.1449 0.8236 0.0910; neighbours 1 P at 1.54 Å, 1 V at 1.96 Å, 1 Li at 2.28 Å
O ×4 at 0.1956 0.0266 0.2516; neighbours 2 V at 1.66–1.97 Å, 1 Li at 2.36 Å
O ×4 at 0.3346 0.0078 0.5438; neighbours 1 P at 1.49 Å, 1 V at 2.01 Å
O ×4 at 0.2912 0.4825 0.4367; neighbours 1 P at 1.51 Å, 1 V at 1.94 Å
O ×4 at 0.3332 0.0592 0.7429; neighbours 2 P at 1.60–1.62 Å
O ×4 at 0.3750 0.2134 0.3738; neighbours 1 P at 1.49 Å, 1 V at 1.98 Å
O ×4 at 0.3497 0.2827 0.6117; neighbours 1 P at 1.50 Å, 1 V at 1.89 Å
O ×4 at 0.4325 0.5753 0.6257; neighbours 1 P at 1.52 Å, 1 V at 1.87 Å
O ×4 at 0.4187 0.8808 0.3545; neighbours 1 P at 1.51 Å, 1 V at 2.00 Å, 1 Li at 2.12 Å
Volume 220.9 Å³ per formula unit, formation energy -4330 kJ/mol

Ba3Ca
Space group Fm-3m (No. 225), 16 atoms in the conventional cell
Cell: a = 9.636 Å
Ba ×8 at 0.2500 0.2500 0.7500; neighbours 10 Ba at 4.17–4.82 Å, 4 Ca at 4.17 Å
Ba ×4 at 0.5000 0.5000 0.5000; neighbours 8 Ba at 4.17 Å, 6 Ca at 4.82 Å
Ca ×4 at 0.0000 0.0000 0.0000; neighbours 14 Ba at 4.17–4.82 Å
Volume 223.7 Å³ per formula unit, formation energy 7 kJ/mol
Same arrangement of atoms: NaCd3, V3Re, CsBa3, Rb3Pr

BaSrCd2
Space group P4/mmm (No. 123), 4 atoms in the conventional cell
Cell: a = 5.834 Å, c = 4.064 Å
Ba ×1 at 0.5000 0.5000 0.0000; neighbours 8 Cd at 3.55 Å, 2 Ba at 4.06 Å, 4 Sr at 4.13 Å
Sr ×1 at 0.0000 0.0000 0.0000; neighbours 8 Cd at 3.55 Å, 2 Sr at 4.06 Å, 4 Ba at 4.13 Å
Cd ×2 at 0.0000 0.5000 0.5000; neighbours 4 Ba at 3.55 Å, 4 Sr at 3.55 Å
Volume 138.3 Å³ per formula unit, formation energy -111 kJ/mol
Same arrangement of atoms: TcRuSi2

KPSO2
Space group Pnma (No. 62), 60 atoms in the conventional cell
Cell: a = 10.947 Å, b = 13.500 Å, c = 7.944 Å
K ×8 at 0.4189 0.9226 0.8212; neighbours 5 O at 2.73–3.35 Å, 4 S at 3.27–3.73 Å
K ×4 at 0.5087 0.2500 0.6902; neighbours 5 O at 2.77–3.33 Å, 4 S at 3.21–3.55 Å
P ×8 at 0.2925 0.1407 0.9826; neighbours 3 O at 1.49–1.62 Å, 1 S at 1.94 Å
P ×4 at 0.1603 0.7500 0.7983; neighbours 3 O at 1.48–1.62 Å, 1 S at 1.94 Å
S ×4 at 0.2526 0.7500 0.0074; neighbours 1 P at 1.94 Å, 4 K at 3.21–3.55 Å
S ×8 at 0.1615 0.4510 0.9283; neighbours 1 P at 1.94 Å, 4 K at 3.27–3.73 Å
O ×4 at 0.2535 0.2500 0.9180; neighbours 2 P at 1.62 Å, 2 K at 2.81–3.33 Å
O ×8 at 0.9192 0.1184 0.5730; neighbours 1 P at 1.49 Å, 3 K at 2.73–2.77 Å
O ×4 at 0.5248 0.7500 0.6954; neighbours 1 P at 1.48 Å, 3 K at 2.79–3.08 Å
O ×8 at 0.7079 0.6582 0.8158; neighbours 2 P at 1.62 Å, 2 K at 2.78–3.35 Å
Volume 97.8 Å³ per formula unit, formation energy -948 kJ/mol